Crystal structures (computed, ±3 kJ/mol per atom)

Li3Ni2P3O12
Space group P2_1/c (No. 14), 80 atoms in the conventional cell
Cell: a = 8.146 Å, b = 8.390 Å, c = 14.207 Å, β = 122.39 °
Li ×4 at 0.0399 0.2915 0.3333; neighbours 5 O at 1.90–2.40 Å
Li ×4 at 0.3129 0.1851 0.7341; neighbours 4 O at 1.94–2.06 Å
Li ×4 at 0.6138 0.0975 0.6934; neighbours 4 O at 1.89–1.93 Å
Ni ×4 at 0.1335 0.5403 0.8868; neighbours 6 O at 1.82–2.07 Å
Ni ×4 at 0.3500 0.9663 0.0994; neighbours 5 O at 1.85–1.98 Å
P ×4 at 0.4613 0.2542 0.4967; neighbours 4 O at 1.51–1.55 Å
P ×4 at 0.9505 0.8986 0.8458; neighbours 4 O at 1.50–1.56 Å
P ×4 at 0.7655 0.3828 0.8685; neighbours 4 O at 1.52–1.56 Å
O ×4 at 0.5987 0.9994 0.3093; neighbours 1 P at 1.52 Å, 2 Li at 1.89–1.94 Å
O ×4 at 0.8613 0.4663 0.5605; neighbours 1 P at 1.50 Å, 1 Ni at 1.98 Å, 1 Li at 2.40 Å
O ×4 at 0.7365 0.6773 0.0574; neighbours 1 P at 1.51 Å, 1 Li at 1.90 Å, 1 Ni at 2.05 Å
O ×4 at 0.7026 0.2937 0.3325; neighbours 1 P at 1.56 Å, 1 Ni at 1.91 Å, 1 Li at 1.93 Å
O ×4 at 0.9578 0.7658 0.3023; neighbours 1 P at 1.53 Å, 2 Li at 1.95–2.02 Å, 1 Ni at 2.07 Å
O ×4 at 0.8731 0.4805 0.2476; neighbours 1 P at 1.56 Å, 1 Ni at 1.89 Å, 2 Li at 1.93–2.02 Å
O ×4 at 0.7838 0.8824 0.8677; neighbours 1 P at 1.55 Å, 1 Ni at 1.89 Å, 1 Li at 2.06 Å
O ×4 at 0.4719 0.1720 0.9001; neighbours 1 P at 1.55 Å, 1 Ni at 1.86 Å, 1 Li at 1.99 Å
O ×4 at 0.5076 0.8722 0.9124; neighbours 1 P at 1.54 Å, 1 Ni at 1.85 Å
O ×4 at 0.9081 0.0875 0.3294; neighbours 1 P at 1.55 Å, 1 Ni at 1.89 Å, 1 Li at 2.01 Å
O ×4 at 0.6223 0.3678 0.0629; neighbours 1 P at 1.53 Å, 1 Ni at 1.88 Å, 1 Li at 1.92 Å
O ×4 at 0.1243 0.8884 0.5051; neighbours 1 P at 1.52 Å, 1 Ni at 1.82 Å
Volume 205.0 Å³ per formula unit, formation energy -4135 kJ/mol

Li3Ni3P4O16
Space group P1 (No. 1), 78 atoms in the conventional cell
Cell: a = 7.763 Å, b = 8.640 Å, c = 12.542 Å, α = 85.16 °, β = 89.74 °, γ = 89.79 °
Li: neighbours 5 O at 1.80–2.29 Å
O: neighbours 1 P at 1.46–1.61 Å, 0 to 2 Li at 1.80–2.29 Å, 0 to 2 Ni at 1.82–2.36 Å
P: neighbours 4 O at 1.46–1.61 Å
Ni: neighbours 5 to 6 O at 1.82–2.36 Å
Volume 279.4 Å³ per formula unit, formation energy -5172 kJ/mol

LiNiPO4
Space group Pc (No. 7), 84 atoms in the conventional cell
Cell: a = 5.315 Å, b = 8.634 Å, c = 18.800 Å, β = 90.39 °
Li ×2 at 0.3745 0.4660 0.9916; neighbours 4 O at 1.92–2.12 Å
Li ×2 at 0.6998 0.9710 0.1763; neighbours 4 O at 1.92–2.16 Å
Li ×2 at 0.2471 0.5324 0.1614; neighbours 4 O at 2.00–2.06 Å
Li ×2 at 0.7329 0.0342 0.3391; neighbours 4 O at 1.99–2.17 Å
Li ×2 at 0.1785 0.4677 0.3218; neighbours 4 O at 1.95–2.17 Å
Li ×2 at 0.8744 0.9636 0.5080; neighbours 4 O at 1.92–2.12 Å
Ni ×2 at 0.2298 0.7757 0.0608; neighbours 5 O at 1.94–2.10 Å
Ni ×2 at 0.8547 0.2836 0.1043; neighbours 5 O at 1.95–2.07 Å
Ni ×2 at 0.2075 0.2041 0.2299; neighbours 5 O at 1.98–2.06 Å
Ni ×2 at 0.7207 0.7178 0.2711; neighbours 5 O at 1.96–2.11 Å
Ni ×2 at 0.3590 0.7794 0.3959; neighbours 5 O at 1.95–2.07 Å
Ni ×2 at 0.7232 0.2780 0.4381; neighbours 5 O at 1.96–2.08 Å
P ×2 at 0.3613 0.1393 0.0660; neighbours 4 O at 1.52–1.56 Å
P ×2 at 0.7285 0.6411 0.1016; neighbours 4 O at 1.52–1.56 Å
P ×2 at 0.2180 0.8577 0.2345; neighbours 4 O at 1.51–1.56 Å
P ×2 at 0.6925 0.3567 0.2659; neighbours 4 O at 1.51–1.56 Å
P ×2 at 0.2168 0.1398 0.3991; neighbours 4 O at 1.52–1.57 Å
P ×2 at 0.8612 0.6418 0.4332; neighbours 4 O at 1.51–1.56 Å
O ×2 at 0.3918 0.2406 0.0007; neighbours 1 P at 1.52 Å, 1 Li at 1.96 Å, 1 Ni at 1.98 Å
O ×2 at 0.8477 0.7409 0.0412; neighbours 1 P at 1.56 Å, 2 Ni at 2.05–2.08 Å
O ×2 at 0.4651 0.5839 0.0770; neighbours 1 P at 1.55 Å, 2 Li at 1.96–2.02 Å, 1 Ni at 2.10 Å
O ×2 at 0.9072 0.5062 0.1160; neighbours 1 P at 1.53 Å, 1 Ni at 1.95 Å, 1 Li at 2.00 Å
O ×2 at 0.1966 0.9988 0.0516; neighbours 1 P at 1.52 Å, 1 Li at 1.92 Å, 1 Ni at 1.94 Å
O ×2 at 0.6268 0.0907 0.0923; neighbours 1 P at 1.55 Å, 2 Li at 1.92–2.12 Å, 1 Ni at 2.07 Å
O ×2 at 0.2248 0.2367 0.1237; neighbours 1 P at 1.56 Å, 2 Ni at 2.02–2.04 Å
O ×2 at 0.6915 0.7430 0.1665; neighbours 1 P at 1.52 Å, 1 Li at 1.98 Å, 1 Ni at 1.98 Å
O ×2 at 0.1897 0.7676 0.1659; neighbours 1 P at 1.51 Å, 1 Ni at 1.99 Å, 1 Li at 2.05 Å
O ×2 at 0.8340 0.2546 0.2107; neighbours 1 P at 1.56 Å, 2 Ni at 2.02–2.06 Å
O ×2 at 0.4280 0.3990 0.2367; neighbours 1 P at 1.55 Å, 1 Ni at 2.05 Å, 2 Li at 2.06–2.17 Å
O ×2 at 0.8458 0.5049 0.2775; neighbours 1 P at 1.53 Å, 1 Ni at 1.96 Å, 1 Li at 1.98 Å
O ×2 at 0.3911 0.9998 0.2279; neighbours 1 P at 1.54 Å, 1 Li at 1.93 Å, 1 Ni at 2.02 Å
O ×2 at 0.9580 0.9125 0.2615; neighbours 1 P at 1.55 Å, 1 Ni at 2.11 Å, 2 Li at 2.16 Å
O ×2 at 0.3397 0.7431 0.2892; neighbours 1 P at 1.56 Å, 2 Ni at 2.03–2.07 Å
O ×2 at 0.6714 0.2614 0.3332; neighbours 1 P at 1.51 Å, 1 Li at 1.99 Å, 1 Ni at 1.99 Å
O ×2 at 0.1739 0.2387 0.3334; neighbours 1 P at 1.52 Å, 1 Ni at 1.98 Å, 1 Li at 1.99 Å
O ×2 at 0.7344 0.7501 0.3770; neighbours 1 P at 1.56 Å, 2 Ni at 2.01–2.04 Å
O ×2 at 0.1238 0.5903 0.4071; neighbours 1 P at 1.55 Å, 2 Li at 1.95–2.12 Å, 1 Ni at 2.07 Å
O ×2 at 0.6883 0.5031 0.4435; neighbours 1 P at 1.52 Å, 1 Li at 1.92 Å, 1 Ni at 1.96 Å
O ×2 at 0.3932 0.0037 0.3859; neighbours 1 P at 1.52 Å, 1 Ni at 1.95 Å, 1 Li at 2.03 Å
O ×2 at 0.9538 0.0856 0.4243; neighbours 1 P at 1.55 Å, 2 Li at 1.94–2.03 Å, 1 Ni at 2.08 Å
O ×2 at 0.3422 0.2438 0.4579; neighbours 1 P at 1.57 Å, 2 Ni at 2.04–2.08 Å
O ×2 at 0.8929 0.7366 0.5004; neighbours 1 P at 1.51 Å, 1 Li at 1.97 Å, 1 Ni at 1.97 Å
Volume 71.9 Å³ per formula unit, formation energy -1508 kJ/mol

LiNiP3O9
Space group P-1 (No. 2), 28 atoms in the conventional cell
Cell: a = 6.363 Å, b = 6.897 Å, c = 7.248 Å, α = 75.00 °, β = 86.80 °, γ = 88.49 °
Li ×2 at 0.1703 0.0211 0.1440; neighbours 4 O at 1.87–2.27 Å
Ni ×2 at 0.1328 0.5877 0.1351; neighbours 6 O at 1.96–2.13 Å
P ×2 at 0.1354 0.2548 0.5485; neighbours 4 O at 1.48–1.59 Å
P ×2 at 0.3393 0.8965 0.7711; neighbours 4 O at 1.46–1.60 Å
P ×2 at 0.3566 0.4716 0.7804; neighbours 4 O at 1.46–1.58 Å
O ×2 at 0.0499 0.7660 0.3121; neighbours 1 P at 1.49 Å, 1 Li at 2.01 Å, 1 Ni at 2.04 Å
O ×2 at 0.1019 0.3255 0.3416; neighbours 1 P at 1.48 Å, 1 Ni at 2.03 Å
O ×2 at 0.1616 0.8661 0.9228; neighbours 1 P at 1.51 Å, 1 Ni at 2.13 Å, 2 Li at 2.15–2.27 Å
O ×2 at 0.1754 0.4223 0.9285; neighbours 1 P at 1.51 Å, 2 Ni at 2.05–2.11 Å
O ×2 at 0.2523 0.0451 0.5812; neighbours 2 P at 1.58–1.60 Å
O ×2 at 0.3033 0.3975 0.5997; neighbours 2 P at 1.58 Å
O ×2 at 0.3617 0.7042 0.6879; neighbours 2 P at 1.57–1.59 Å
O ×2 at 0.4370 0.6069 0.1538; neighbours 1 P at 1.46 Å, 1 Ni at 1.96 Å
O ×2 at 0.4549 0.0386 0.1906; neighbours 1 P at 1.46 Å, 1 Li at 1.87 Å
Volume 153.4 Å³ per formula unit, formation energy -3185 kJ/mol

Polymorphs of LiNiPO4 (±5 kJ/mol)

a) Cmcm, 65.7 Å³ per formula unit, energy above the lowest 1.1 kJ/mol; a = 5.340 Å, b = 8.105 Å, c = 6.077 Å
   Li: 4 O at 1.91–2.05 Å
   Ni: 6 O at 2.01–2.10 Å
   P: 4 O at 1.51–1.56 Å
   O: 1 P at 1.51–1.56 Å, 1 Li at 1.91–2.05 Å, 1 to 2 Ni at 2.01–2.10 Å

b) P1, 79.1 Å³ per formula unit, energy above the lowest 52.7 kJ/mol; a = 5.225 Å, b = 7.526 Å, c = 8.331 Å, α = 101.4 °, β = 92.2 °, γ = 98.9 °
   Li: 4 O at 1.85–2.22 Å
   Ni: 4 to 6 O at 1.92–2.20 Å
   P: 4 O at 1.51–1.57 Å
   O: 1 P at 1.51–1.57 Å, 0 to 2 Li at 1.85–2.22 Å, 1 to 2 Ni at 1.92–2.20 Å

c) Cc, 81.9 Å³ per formula unit, energy above the lowest 49.1 kJ/mol; a = 17.194 Å, b = 9.919 Å, c = 16.482 Å, β = 111.3 °
   Li: 4 O at 1.88–2.03 Å
   Ni: 4 O at 1.93–1.98 Å
   P: 4 O at 1.53–1.55 Å
   O: 1 P at 1.53–1.55 Å, 1 Ni at 1.93–1.98 Å, 1 Li at 1.88–2.03 Å

d) Pnma, 67.5 Å³ per formula unit, energy above the lowest 0.0 kJ/mol; a = 9.983 Å, b = 5.819 Å, c = 4.651 Å
   Li: 6 O at 2.07–2.12 Å
   Ni: 6 O at 2.03–2.12 Å
   P: 4 O at 1.52–1.56 Å
   O: 1 P at 1.52–1.56 Å, 1 to 2 Ni at 2.03–2.12 Å, 1 to 2 Li at 2.07–2.12 Å

e) Fdd2, 69.0 Å³ per formula unit, energy above the lowest 55.9 kJ/mol; a = 5.516 Å, b = 10.947 Å, c = 9.140 Å
   Li: 6 O at 2.02–2.31 Å
   Ni: 6 O at 1.98–2.24 Å
   P: 4 O at 1.53–1.55 Å
   O: 1 P at 1.53–1.55 Å, 1 to 2 Li at 2.02–2.31 Å, 1 to 2 Ni at 1.98–2.24 Å

f) Pc, 71.9 Å³ per formula unit, energy above the lowest 48.6 kJ/mol; a = 5.315 Å, b = 8.634 Å, c = 18.800 Å, β = 90.4 °
   Li: 4 O at 1.92–2.17 Å
   Ni: 5 O at 1.94–2.11 Å
   P: 4 O at 1.51–1.57 Å
   O: 1 P at 1.51–1.57 Å, 0 to 2 Li at 1.92–2.17 Å, 1 to 2 Ni at 1.94–2.11 Å

g) P-1, 70.8 Å³ per formula unit, energy above the lowest 44.5 kJ/mol; a = 5.422 Å, b = 6.228 Å, c = 9.123 Å, α = 74.2 °, β = 79.5 °, γ = 74.0 °
   Li: 4 to 5 O at 2.00–2.39 Å
   Ni: 6 O at 1.95–2.35 Å
   P: 4 O at 1.51–1.56 Å
   O: 1 P at 1.51–1.56 Å, 1 to 2 Ni at 1.95–2.35 Å, 0 to 2 Li at 2.00–2.39 Å

h) Pnma, 66.0 Å³ per formula unit, energy above the lowest 11.4 kJ/mol; a = 8.904 Å, b = 6.179 Å, c = 4.802 Å
   Li: 4 O at 1.98–2.13 Å
   Ni: 6 O at 1.98–2.20 Å
   P: 4 O at 1.52–1.57 Å
   O: 1 P at 1.52–1.57 Å, 1 Li at 1.98–2.13 Å, 1 to 2 Ni at 1.98–2.20 Å

Polymorphs of LiNi2P5O15 (±15 kJ/mol)

A) Pc, 263.8 Å³ per formula unit, relative energy 0.0 kJ/mol; a = 5.157 Å, b = 8.174 Å, c = 13.081 Å, β = 106.9 °
   Li: 5 O at 1.95–2.14 Å
   Ni: 6 O at 1.96–2.11 Å
   P: 4 O at 1.46–1.61 Å
   O: 1 to 2 P at 1.46–1.61 Å, 0 to 2 Ni at 1.96–2.11 Å, 0 to 1 Li at 1.95–2.14 Å
B) P1, 265.4 Å³ per formula unit, relative energy 100.0 kJ/mol; a = 5.071 Å, b = 8.442 Å, c = 12.588 Å, α = 90.0 °, β = 90.0 °, γ = 80.1 °
   Li: 6 O at 1.91–2.33 Å
   Ni: 6 O at 1.96–2.31 Å
   P: 4 O at 1.46–1.62 Å
   O: 1 to 2 P at 1.46–1.62 Å, 0 to 2 Ni at 1.96–2.31 Å, 0 to 1 Li at 1.91–2.33 Å

Polymorphs of Ni4P3O12 (±7 meV/atom)

a) Pnnm, 223.7 Å³ per formula unit, relative energy 48 meV/atom; a = 9.353 Å, b = 16.148 Å, c = 5.925 Å
   Ni: 5 to 6 O at 1.86–2.19 Å
   P: 4 O at 1.48–1.61 Å
   O: 1 P at 1.48–1.61 Å, 1 to 3 Ni at 1.86–2.19 Å
b) Cc, 189.7 Å³ per formula unit, relative energy 0 meV/atom; a = 9.208 Å, b = 9.208 Å, c = 9.979 Å, β = 116.3 °
   Ni: 6 O at 1.87–2.18 Å
   P: 4 O at 1.51–1.58 Å
   O: 1 P at 1.51–1.58 Å, 2 Ni at 1.87–2.18 Å

Polymorphs of NiP4O11 (±10 kJ/mol)

1) P2_1/c, 202.9 Å³ per formula unit, energy above the lowest 10.4 kJ/mol
   Ni: 6 O at 2.01–2.09 Å
   P: 4 O at 1.45–1.63 Å
   O: 1 to 2 P at 1.45–1.63 Å, 0 to 1 Ni at 2.01–2.09 Å
2) P2_1/c, 200.2 Å³ per formula unit, energy above the lowest 0.0 kJ/mol
   Ni: 6 O at 2.01–2.08 Å
   P: 4 O at 1.45–1.63 Å
   O: 1 to 2 P at 1.45–1.63 Å, 0 to 1 Ni at 2.01–2.08 Å
3) P2_1/c, 203.1 Å³ per formula unit, energy above the lowest 0.8 kJ/mol
   Ni: 6 O at 1.99–2.10 Å
   P: 4 O at 1.45–1.63 Å
   O: 1 to 2 P at 1.45–1.63 Å, 0 to 1 Ni at 1.99–2.10 Å

Polymorphs of Li3Ni3P4O16 (±17 kJ/mol)

A) C2/c, 288.3 Å³ per formula unit, energy above the lowest 0.0 kJ/mol; a = 17.909 Å, b = 6.457 Å, c = 9.973 Å, β = 90.0 °
   Li: 3 to 6 O at 1.91–2.46 Å
   Ni: 6 O at 1.85–2.07 Å
   P: 4 O at 1.49–1.61 Å
   O: 1 P at 1.49–1.61 Å, 0 to 2 Ni at 1.85–2.07 Å, 0 to 2 Li at 1.91–2.46 Å

B) P1, 279.4 Å³ per formula unit, energy above the lowest 40.9 kJ/mol; a = 7.763 Å, b = 8.640 Å, c = 12.542 Å, α = 85.2 °, β = 89.7 °, γ = 89.8 °
   Li: 5 O at 1.80–2.29 Å
   O: 1 P at 1.46–1.61 Å, 0 to 2 Li at 1.80–2.29 Å, 0 to 2 Ni at 1.82–2.36 Å
   P: 4 O at 1.46–1.61 Å
   Ni: 5 to 6 O at 1.82–2.36 Å

C) P2_1, 278.8 Å³ per formula unit, energy above the lowest 41.8 kJ/mol; a = 7.382 Å, b = 7.733 Å, c = 9.778 Å, β = 92.7 °
   Li: 5 O at 1.80–2.20 Å
   Ni: 5 to 6 O at 1.83–2.37 Å
   P: 4 O at 1.47–1.61 Å
   O: 1 P at 1.47–1.61 Å, 0 to 2 Ni at 1.83–2.37 Å, 0 to 2 Li at 1.80–2.20 Å